Crystal structures (calculated, ±5 kJ/mol per atom)

### CeO
Space group Fm-3m (No. 225), 8 atoms in the conventional cell
Cell: a = 5.002 Å
Ce ×4 at 0.5000 0.0000 0.0000; neighbours 6 O at 2.50 Å
O ×4 at 0.5000 0.5000 0.0000; neighbours 6 Ce at 2.50 Å
Volume 31.3 Å³ per formula unit, formation energy -603 kJ/mol

### Rb2KIrF6
Space group Fm-3m (No. 225), 40 atoms in the conventional cell
Cell: a = 8.902 Å
K ×4 at 0.0000 0.0000 0.0000; neighbours 6 F at 2.45 Å
Rb ×8 at 0.2500 0.7500 0.7500; neighbours 12 F at 3.16 Å
Ir ×4 at 0.0000 0.0000 0.5000; neighbours 6 F at 2.00 Å
F ×24 at 0.7249 0.0000 0.0000; neighbours 1 Ir at 2.00 Å, 1 K at 2.45 Å, 4 Rb at 3.16 Å
Volume 176.3 Å³ per formula unit, formation energy -2390 kJ/mol

### MgIn2V2O8
Space group P2 (No. 3), 13 atoms in the conventional cell
Cell: a = 4.905 Å, b = 6.132 Å, c = 5.137 Å, β = 100.16 °
Mg ×1 at 0.5000 0.5820 0.5000; neighbours 6 O at 1.97–2.13 Å
V ×1 at 0.5000 0.1308 0.5000; neighbours 6 O at 1.83–2.17 Å
V ×1 at 0.0000 0.8524 0.5000; neighbours 6 O at 1.81–2.03 Å
In ×1 at 0.5000 0.8531 0.0000; neighbours 6 O at 2.08–2.18 Å
In ×1 at 0.0000 0.4280 0.0000; neighbours 4 O at 2.01–2.16 Å
O ×2 at 0.7229 0.8512 0.6901; neighbours 2 V at 1.81–2.17 Å, 1 In at 2.08 Å, 1 Mg at 2.12 Å
O ×2 at 0.7560 0.0686 0.2793; neighbours 2 V at 1.87–2.00 Å, 1 In at 2.18 Å
O ×2 at 0.6860 0.3401 0.7139; neighbours 1 V at 1.83 Å, 1 Mg at 1.97 Å, 1 In at 2.01 Å
O ×2 at 0.7889 0.6345 0.2411; neighbours 1 V at 2.03 Å, 1 Mg at 2.13 Å, 2 In at 2.16 Å
Volume 152.1 Å³ per formula unit, formation energy -2839 kJ/mol

### Tl3PO4
Space group P6_3 (No. 173), 16 atoms in the conventional cell
Cell: a = 8.307 Å, c = 5.038 Å
Tl ×6 at 0.7376 0.0901 0.0012; neighbours 3 O at 2.50–2.53 Å
P ×2 at 0.3333 0.6667 0.9857; neighbours 4 O at 1.54–1.56 Å
O ×6 at 0.6029 0.1344 0.5819; neighbours 1 P at 1.54 Å, 2 Tl at 2.50–2.52 Å
O ×2 at 0.3333 0.6667 0.6756; neighbours 1 P at 1.56 Å, 3 Tl at 2.53 Å
Volume 150.5 Å³ per formula unit, formation energy -1276 kJ/mol

### BaCuAlSbO5
Space group I4mm (No. 107), 18 atoms in the conventional cell
Cell: a = 3.688 Å, c = 18.829 Å
Ba ×2 at 0.0000 0.0000 0.6817; neighbours 8 O at 2.72–2.75 Å
Al ×2 at 0.0000 0.0000 0.3202; neighbours 5 O at 1.72–1.94 Å
Cu ×2 at 0.5000 0.5000 0.3846; neighbours 4 O at 1.95 Å
Sb ×2 at 0.5000 0.5000 0.5307; neighbours 4 O at 2.03 Å
O ×4 at 0.0000 0.5000 0.5754; neighbours 2 Sb at 2.03 Å, 2 Ba at 2.72 Å
O ×4 at 0.0000 0.5000 0.3515; neighbours 2 Al at 1.94 Å, 2 Cu at 1.95 Å
O ×2 at 0.0000 0.0000 0.2288; neighbours 1 Al at 1.72 Å, 4 Ba at 2.75 Å
Volume 128.0 Å³ per formula unit, formation energy -1895 kJ/mol

### Cs2AgMoCl6
Space group Fm-3m (No. 225), 40 atoms in the conventional cell
Cell: a = 10.284 Å
Cs ×8 at 0.7500 0.7500 0.7500; neighbours 12 Cl at 3.64 Å
Ag ×4 at 0.5000 0.5000 0.5000; neighbours 6 Cl at 2.70 Å
Mo ×4 at 0.0000 0.5000 0.5000; neighbours 6 Cl at 2.44 Å
Cl ×24 at 0.7376 0.0000 0.5000; neighbours 1 Mo at 2.44 Å, 1 Ag at 2.70 Å, 4 Cs at 3.64 Å
Volume 271.9 Å³ per formula unit, formation energy -1509 kJ/mol

### Ag3H12P6N3O19
Space group P1 (No. 1), 86 atoms in the conventional cell
Cell: a = 9.873 Å, b = 9.879 Å, c = 9.886 Å, α = 99.89 °, β = 100.06 °, γ = 99.84 °
Ag: neighbours 5 O at 2.35–2.66 Å
P: neighbours 4 O at 1.48–1.61 Å
H: neighbours 1 N at 1.02 Å
N: neighbours 4 H at 1.02 Å
O: neighbours 0 to 2 P at 1.48–1.61 Å, 0 to 2 Ag at 2.35–2.66 Å
Volume 457.5 Å³ per formula unit, formation energy -5950 kJ/mol

### Ba2Sb
Space group I4/mmm (No. 139), 12 atoms in the conventional cell
Cell: a = 5.167 Å, c = 18.776 Å
Ba ×4 at 0.0000 0.0000 0.3196; neighbours 5 Sb at 3.49–3.76 Å, 12 Ba at 4.26–5.17 Å
Ba ×4 at 0.0000 0.5000 0.0000; neighbours 4 Sb at 3.60 Å, 12 Ba at 3.65–5.17 Å
Sb ×4 at 0.5000 0.5000 0.3665; neighbours 9 Ba at 3.49–3.76 Å
Volume 125.3 Å³ per formula unit, formation energy -301 kJ/mol


Crystal structures (±0.05 eV per atom)

### MgBi4O8
Space group P-1 (No. 2), 13 atoms in the conventional cell
Cell: a = 6.213 Å, b = 6.233 Å, c = 6.430 Å, α = 110.79 °, β = 111.66 °, γ = 104.57 °
Mg ×1 at 0.5000 0.0000 0.5000; neighbours 6 O at 2.08–2.12 Å
Bi ×2 at 0.7718 0.5768 0.7791; neighbours 6 O at 2.15–2.71 Å
Bi ×1 at 0.5000 0.0000 0.0000; neighbours 6 O at 2.35–2.39 Å
Bi ×1 at 0.0000 0.0000 0.5000; neighbours 6 O at 2.10–2.16 Å
O ×2 at 0.5066 0.2684 0.3705; neighbours 1 Mg at 2.12 Å, 3 Bi at 2.22–2.35 Å
O ×2 at 0.9550 0.1815 0.2667; neighbours 3 Bi at 2.15–2.38 Å
O ×2 at 0.8944 0.2328 0.7302; neighbours 1 Mg at 2.08 Å, 3 Bi at 2.10–2.63 Å
O ×2 at 0.5978 0.7917 0.2467; neighbours 1 Mg at 2.08 Å, 3 Bi at 2.11–2.71 Å
Volume 194.3 Å³ per formula unit, formation energy −17.02 eV per formula unit

### LiFeAs
Space group I4mm (No. 107), 6 atoms in the conventional cell
Cell: a = 3.060 Å, c = 7.776 Å
Li ×2 at 0.5000 0.5000 0.9654; neighbours 5 Fe at 2.52–2.56 Å, 5 As at 2.53–2.56 Å, 4 Li at 3.06 Å
Fe ×2 at 0.0000 0.0000 0.7888; neighbours 5 As at 2.45–2.73 Å, 5 Li at 2.52–2.56 Å, 4 Fe at 3.06 Å
As ×2 at 0.5000 0.5000 0.6402; neighbours 5 Fe at 2.45–2.73 Å, 5 Li at 2.53–2.56 Å
Volume 36.4 Å³ per formula unit, formation energy −0.41 eV per formula unit
Same arrangement of atoms: TiNiCu

### MgAl2
Space group I4_1/amd (No. 141), 24 atoms in the conventional cell, origin choice 2
Cell: a = 4.176 Å, c = 24.908 Å
Mg ×8 at 0.5000 0.2500 0.7069; neighbours 10 Al at 2.91–2.98 Å, 2 Mg at 2.99 Å
Al ×8 at 0.5000 0.2500 0.8744; neighbours 4 Mg at 2.91–2.93 Å, 8 Al at 2.92–2.95 Å
Al ×8 at 0.0000 0.7500 0.5425; neighbours 6 Al at 2.92–2.97 Å, 6 Mg at 2.95–2.98 Å
Volume 54.3 Å³ per formula unit, formation energy 0.03 eV per formula unit

### HoPd2
Space group I4/mmm (No. 139), 6 atoms in the conventional cell
Cell: a = 3.867 Å, c = 8.306 Å
Ho ×2 at 0.5000 0.5000 0.5000; neighbours 8 Pd at 2.84 Å, 4 Ho at 3.87 Å
Pd ×4 at 0.5000 0.0000 0.7500; neighbours 4 Pd at 2.73 Å, 4 Ho at 2.84 Å
Volume 62.1 Å³ per formula unit, formation energy −1.86 eV per formula unit
Same arrangement of atoms: CePd2, DyPd2, LaPd2, NdPd2

### K2TeCl6
Space group Fm-3m (No. 225), 36 atoms in the conventional cell
Cell: a = 9.987 Å
K ×8 at 0.2500 0.2500 0.2500; neighbours 12 Cl at 3.53 Å
Te ×4 at 0.5000 0.5000 0.5000; neighbours 6 Cl at 2.52 Å
Cl ×24 at 0.0000 0.0000 0.7521; neighbours 1 Te at 2.52 Å, 4 K at 3.53 Å
Volume 249.0 Å³ per formula unit, formation energy −12.62 eV per formula unit
Same arrangement of atoms: Rb2TeCl6, K2HfF6, Cs2PtI6, Rb2SnI6

### Tb4Co
Space group I4_1/amd (No. 141), 20 atoms in the conventional cell, origin choice 2
Cell: a = 8.330 Å, c = 7.972 Å
Tb ×16 at 0.5000 0.5473 0.2099; neighbours 2 Co at 2.57–3.16 Å, 13 Tb at 3.38–4.69 Å
Co ×4 at 0.0000 0.2500 0.3750; neighbours 8 Tb at 2.57–3.16 Å
Volume 138.3 Å³ per formula unit, formation energy −0.34 eV per formula unit
Same arrangement of atoms: Ce4Os, Dy4Mn, Ce4Ni, Y4Ni